# Crystal structures (calculated, from a machine-learned potential, ±0.03 eV/atom)

### Ca3Fe2Re2O12
Space group P1 (No. 1), 19 atoms in the conventional cell
Cell: a = 5.328 Å, b = 5.424 Å, c = 7.624 Å, α = 89.99 °, β = 89.87 °, γ = 89.43 °
Ca ×1 at 0.9865 0.0514 0.7513; neighbours 10 O at 2.32–3.13 Å
Ca ×1 at 0.5059 0.5428 0.7499; neighbours 10 O at 2.34–3.05 Å
Ca ×1 at 0.4938 0.4565 0.2521; neighbours 10 O at 2.34–3.05 Å
Fe ×1 at 0.9970 0.5113 0.0030; neighbours 6 O at 1.97–2.05 Å
Fe ×1 at 0.4987 0.0002 0.4976; neighbours 6 O at 1.98–2.03 Å
Re ×1 at 0.4944 0.9979 0.0086; neighbours 6 O at 1.83–1.97 Å
Re ×1 at 0.0031 0.5073 0.4922; neighbours 6 O at 1.84–1.97 Å
O ×1 at 0.9258 0.5269 0.2570; neighbours 1 Re at 1.84 Å, 1 Fe at 1.97 Å, 2 Ca at 2.34–3.05 Å
O ×1 at 0.5684 0.0083 0.2423; neighbours 1 Re at 1.83 Å, 1 Fe at 1.98 Å, 2 Ca at 2.46–3.02 Å
O ×1 at 0.0728 0.4797 0.7447; neighbours 1 Re at 1.97 Å, 1 Fe at 2.02 Å, 4 Ca at 2.34–3.13 Å
O ×1 at 0.4181 0.9878 0.7565; neighbours 1 Re at 1.97 Å, 1 Fe at 2.02 Å, 4 Ca at 2.32–3.05 Å
O ×1 at 0.2196 0.2046 0.0344; neighbours 1 Re at 1.85 Å, 1 Fe at 2.05 Å, 2 Ca at 2.61–2.63 Å
O ×1 at 0.2968 0.6968 0.4701; neighbours 1 Re at 1.89 Å, 1 Fe at 1.99 Å, 2 Ca at 2.35–2.55 Å
O ×1 at 0.7773 0.7962 0.9487; neighbours 1 Re at 1.91 Å, 1 Fe at 1.97 Å, 2 Ca at 2.33–2.52 Å
O ×1 at 0.7131 0.3007 0.5356; neighbours 1 Re at 1.95 Å, 1 Fe at 2.02 Å, 3 Ca at 2.36–2.60 Å
O ×1 at 0.6995 0.2848 0.9628; neighbours 1 Re at 1.94 Å, 1 Fe at 2.04 Å, 3 Ca at 2.37–2.63 Å
O ×1 at 0.7981 0.7800 0.5510; neighbours 1 Re at 1.88 Å, 1 Fe at 2.03 Å, 2 Ca at 2.35–2.53 Å
O ×1 at 0.2045 0.2266 0.4636; neighbours 1 Re at 1.87 Å, 1 Fe at 2.00 Å, 2 Ca at 2.56–2.66 Å
O ×1 at 0.3123 0.7013 0.0310; neighbours 1 Re at 1.89 Å, 1 Fe at 1.99 Å, 2 Ca at 2.35–2.52 Å
Volume 220.3 Å³ per formula unit, formation energy -2.226 eV/atom

---

### Ca3FeRhO6
Space group R-3c (No. 167), 66 atoms in the conventional cell
Cell: a = 9.122 Å, c = 10.718 Å
Ca ×18 at 0.0365 0.3333 0.0833; neighbours 8 O at 2.31–2.57 Å
Fe ×6 at 0.0000 0.0000 0.7500; neighbours 6 O at 2.07 Å
Rh ×6 at 0.0000 0.0000 0.5000; neighbours 6 O at 2.01 Å
O ×36 at 0.1787 0.1577 0.1208; neighbours 1 Rh at 2.01 Å, 1 Fe at 2.07 Å, 4 Ca at 2.31–2.57 Å
Volume 128.7 Å³ per formula unit, formation energy -2.420 eV/atom
Same arrangement of atoms: Sr3EuRhO6, Ca3CoRhO6, Ca3ZnMnO6, Sr3ZnPtO6

---

### Sr4CaFe2S2O6
Space group P-4m2 (No. 115), 15 atoms in the conventional cell
Cell: a = 3.891 Å, c = 16.598 Å
Sr ×2 at 0.5000 0.0000 0.2042; neighbours 4 O at 2.53 Å, 4 S at 3.14 Å
Sr ×2 at 0.5000 0.0000 0.4172; neighbours 9 O at 2.45–2.77 Å
Ca ×1 at 0.0000 0.0000 0.0000; neighbours 4 S at 2.70 Å
Fe ×2 at 0.0000 0.5000 0.3215; neighbours 5 O at 1.89–1.97 Å
S ×2 at 0.0000 0.5000 0.1130; neighbours 2 Ca at 2.70 Å, 4 Sr at 3.14 Å
O ×2 at 0.5000 0.5000 0.3014; neighbours 2 Fe at 1.97 Å, 4 Sr at 2.53–2.73 Å
O ×2 at 0.0000 0.0000 0.3012; neighbours 2 Fe at 1.97 Å, 4 Sr at 2.53–2.74 Å
O ×2 at 0.0000 0.5000 0.4354; neighbours 1 Fe at 1.89 Å, 5 Sr at 2.45–2.77 Å
Volume 251.3 Å³ per formula unit, formation energy -2.506 eV/atom

---

### Ca3Fe3Sb2O12
Space group I4_1/acd (No. 142), 160 atoms in the conventional cell, origin choice 2
Cell: a = 12.542 Å, c = 12.714 Å
Ca ×16 at 0.6249 0.5000 0.7500; neighbours 8 O at 2.42–2.57 Å
Ca ×8 at 0.0000 0.2500 0.1250; neighbours 8 O at 2.39–2.58 Å
Fe ×16 at 0.3757 0.0000 0.2500; neighbours 4 O at 1.87 Å
Fe ×8 at 0.5000 0.7500 0.8750; neighbours 4 O at 1.96 Å
Sb ×16 at 0.0000 0.0000 0.0000; neighbours 6 O at 1.96–1.99 Å
O ×32 at 0.6049 0.6975 0.7730; neighbours 1 Sb at 1.96 Å, 1 Fe at 1.96 Å, 2 Ca at 2.39–2.51 Å
O ×32 at 0.2809 0.1029 0.1990; neighbours 1 Fe at 1.87 Å, 1 Sb at 1.99 Å, 2 Ca at 2.43–2.57 Å
O ×32 at 0.7023 0.7798 0.6032; neighbours 1 Fe at 1.87 Å, 1 Sb at 1.99 Å, 2 Ca at 2.42–2.58 Å
Volume 250.0 Å³ per formula unit, formation energy -2.287 eV/atom
Same arrangement of atoms: Ca3Mn2Si3O12